Crystal structure (calculated, from a machine-learned potential, ±0.03 eV per atom)

### MgNiFe4O8
Space group C2/m (No. 12), 28 atoms in the conventional cell
Cell: a = 10.147 Å, b = 5.900 Å, c = 5.871 Å, β = 124.94 °
Mg ×2 at 0.5000 0.0000 0.5000; neighbours 6 O at 2.05 Å
Fe ×4 at 0.8798 0.0000 0.6316; neighbours 4 O at 1.88–1.91 Å
Fe ×4 at 0.2500 0.7500 0.0000; neighbours 6 O at 1.99–2.03 Å
Ni ×2 at 0.5000 0.0000 0.0000; neighbours 6 O at 2.04–2.07 Å
O ×4 at 0.7470 0.0000 0.7629; neighbours 3 Fe at 1.90–2.02 Å, 1 Mg at 2.06 Å
O ×4 at 0.7482 0.0000 0.2356; neighbours 3 Fe at 1.91–2.03 Å, 1 Ni at 2.07 Å
O ×8 at 0.5109 0.7587 0.7617; neighbours 2 Fe at 1.88–1.99 Å, 1 Ni at 2.04 Å, 1 Mg at 2.05 Å
Volume 144.1 Å³ per formula unit, formation energy -26.22 eV per formula unit